## Isostructural T3N2O3, T = Ti, Zr and Hf, Cmcm (No. 63) (computed, machine-learned potential, ±3 kJ/mol per atom)

- Ti3N2O3: a 3.821 Å, b 9.702 Å, c 9.769 Å, volume per formula unit 90.5 Å³, T–O distance 1.93 Å, formation energy from the elements -1903 kJ/mol
- Zr3N2O3: a 4.044 Å, b 10.586 Å, c 10.580 Å, volume per formula unit 113.2 Å³, T–O distance 2.08 Å, formation energy from the elements -2199 kJ/mol
- Hf3N2O3: a 4.034 Å, b 10.493 Å, c 10.512 Å, volume per formula unit 111.2 Å³, T–O distance 2.06 Å, formation energy from the elements -2262 kJ/mol